## Crystal structures (calculated, from a machine-learned potential, ±0.05 eV/atom)

### Ta2Ni
Space group I4/mcm (No. 140), 12 atoms in the conventional cell
Cell: a = 6.189 Å, c = 4.836 Å
Ta ×8 at 0.1588 0.6588 0.5000; neighbours 4 Ni at 2.62 Å, 11 Ta at 2.78–3.29 Å
Ni ×4 at 0.0000 0.0000 0.7500; neighbours 2 Ni at 2.42 Å, 8 Ta at 2.62 Å
Volume 46.3 Å³ per formula unit, formation energy -0.245 eV/atom

### BeZrO3
Space group Cm (No. 8), 10 atoms in the conventional cell
Cell: a = 5.633 Å, b = 5.446 Å, c = 5.477 Å, β = 120.19 °
Zr ×2 at 0.4905 0.5000 0.9609; neighbours 5 O at 1.87–2.14 Å
Be ×2 at 0.0402 0.5000 0.2676; neighbours 3 O at 1.50–1.58 Å
O ×2 at 0.2756 0.5000 0.5659; neighbours 1 Be at 1.50 Å, 1 Zr at 1.87 Å
O ×4 at 0.8469 0.2753 0.1028; neighbours 1 Be at 1.58 Å, 2 Zr at 2.03–2.14 Å
Volume 72.6 Å³ per formula unit, formation energy -3.175 eV/atom

### Mg14HfV
Space group Amm2 (No. 38), 32 atoms in the conventional cell
Cell: a = 10.145 Å, b = 6.217 Å, c = 11.073 Å
Hf ×2 at 0.5000 0.0000 0.6711; neighbours 10 Mg at 3.07–3.19 Å, 2 V at 3.11 Å
Mg ×2 at 0.0000 0.5000 0.6676; neighbours 12 Mg at 3.11–3.18 Å
Mg ×2 at 0.0000 0.0000 0.6662; neighbours 12 Mg at 3.11–3.19 Å
Mg ×4 at 0.5000 0.7456 0.4212; neighbours 8 Mg at 3.05–3.16 Å, 2 V at 3.13–3.22 Å, 2 Hf at 3.16–3.19 Å
Mg ×4 at 0.0000 0.7514 0.4173; neighbours 12 Mg at 3.09–3.22 Å
Mg ×8 at 0.2573 0.7491 0.5842; neighbours 10 Mg at 3.05–3.25 Å, 1 V at 3.05 Å, 1 Hf at 3.07 Å
Mg ×4 at 0.2607 0.0000 0.3270; neighbours 1 V at 3.00 Å, 11 Mg at 3.08–3.25 Å
Mg ×4 at 0.2503 0.5000 0.3291; neighbours 1 Hf at 3.08 Å, 11 Mg at 3.11–3.22 Å
V ×2 at 0.5000 0.5000 0.6682; neighbours 10 Mg at 3.00–3.22 Å, 2 Hf at 3.11 Å
Volume 349.2 Å³ per formula unit, formation energy 0.106 eV/atom